Lowest-energy products of mixtures of solids, 0 K (computed, from a machine-learned potential)

5 As2O3 + 9 CaO → 4 As + 3 Ca3As2O8   -8.69 ± 0.8 eV
Cs2Te + MgTe: no products of lower energy found